Median bond lengths in relaxed crystals (calculated, from a machine-learned potential)

| bond | neighbours | average length, median (Å) | average length, middle 80% (Å) | crystals | example |
| --- | --- | --- | --- | --- | --- |
| Au–Se | 2 | 2.42 | 2.41–2.47 | 17 | KAuPSe3 |
| Au–Se | 4 | 2.48 | 2.47–2.61 | 12 | BaGdAuSe3 |

---

bond   neighbours  average length, median (Å)  average length, middle 80% (Å)  crystals  example
Bi–Br  1           3.51                        3.45–3.57                       10        Bi2IBr
Bi–Br  2           3.51                        3.00–3.56                       13        Bi24Ru3Br20
Bi–Br  3           3.44                        3.39–3.49                       10        Bi34Ir3Br37
Bi–Br  4           3.34                        2.93–3.48                       12        Bi10Zr3Br18
Bi–Br  6           2.82                        2.81–2.88                       39        Cs2AgBiBr6